Crystal structures (calculated, machine-learned potential, ±0.7 kcal/mol per atom)

### Sm2B2GeO8
Space group Pbcn (No. 60), 52 atoms in the conventional cell
Cell: a = 13.566 Å, b = 4.427 Å, c = 9.324 Å
Sm ×8 at 0.1403 0.9625 0.5251; neighbours 10 O at 2.30–3.24 Å
Ge ×4 at 0.0000 0.4269 0.7500; neighbours 4 O at 1.72–1.77 Å
B ×8 at 0.7002 0.0312 0.7045; neighbours 4 O at 1.44–1.51 Å
O ×8 at 0.6926 0.0362 0.5508; neighbours 1 B at 1.44 Å, 3 Sm at 2.38–2.43 Å
O ×8 at 0.6063 0.1559 0.7668; neighbours 1 B at 1.51 Å, 1 Ge at 1.77 Å, 2 Sm at 2.41–3.24 Å
O ×8 at 0.7170 0.7204 0.7605; neighbours 2 B at 1.49 Å, 3 Sm at 2.53–2.98 Å
O ×8 at 0.9957 0.2058 0.5984; neighbours 1 Ge at 1.72 Å, 2 Sm at 2.30–2.34 Å
Volume 140.0 Å³ per formula unit, formation energy -932 kcal/mol

---

### SrB2Ge2O8
Space group Pnma (No. 62), 52 atoms in the conventional cell
Cell: a = 8.240 Å, b = 8.070 Å, c = 9.123 Å
Sr ×4 at 0.3876 0.7500 0.4306; neighbours 9 O at 2.51–3.03 Å
Ge ×8 at 0.0513 0.4476 0.3101; neighbours 4 O at 1.73 Å
B ×8 at 0.2410 0.4143 0.5815; neighbours 4 O at 1.45–1.51 Å
O ×4 at 0.3084 0.2500 0.5631; neighbours 2 B at 1.45 Å, 1 Sr at 2.51 Å
O ×8 at 0.1085 0.4135 0.6864; neighbours 1 B at 1.45 Å, 1 Ge at 1.73 Å, 1 Sr at 2.59 Å
O ×8 at 0.3754 0.5276 0.6325; neighbours 1 B at 1.51 Å, 1 Ge at 1.74 Å, 2 Sr at 2.57–3.03 Å
O ×8 at 0.1938 0.4975 0.4422; neighbours 1 B at 1.49 Å, 1 Ge at 1.73 Å, 1 Sr at 2.59 Å
O ×4 at 0.9705 0.2500 0.3299; neighbours 2 Ge at 1.74 Å
Volume 151.6 Å³ per formula unit, formation energy -772 kcal/mol

---

### Tb2B2GeO8
Space group Pbcn (No. 60), 52 atoms in the conventional cell
Cell: a = 13.424 Å, b = 4.384 Å, c = 9.217 Å
Tb ×8 at 0.1401 0.9624 0.5250; neighbours 10 O at 2.26–3.19 Å
Ge ×4 at 0.0000 0.4279 0.7500; neighbours 4 O at 1.72–1.77 Å
B ×8 at 0.7002 0.0301 0.7038; neighbours 4 O at 1.44–1.50 Å
O ×8 at 0.6923 0.0362 0.5482; neighbours 1 B at 1.44 Å, 3 Tb at 2.35–2.40 Å
O ×8 at 0.6067 0.1610 0.7673; neighbours 1 B at 1.50 Å, 1 Ge at 1.77 Å, 2 Tb at 2.37–3.19 Å
O ×8 at 0.7147 0.7149 0.7594; neighbours 2 B at 1.49 Å, 3 Tb at 2.49–2.99 Å
O ×8 at 0.9958 0.2048 0.5967; neighbours 1 Ge at 1.72 Å, 2 Tb at 2.26–2.31 Å
Volume 135.6 Å³ per formula unit, formation energy -938 kcal/mol